## Crystal structure (calculated, machine-learned potential, ±5 kJ/mol per atom)

Tc2SiP
Space group Imm2 (No. 44), 8 atoms in the conventional cell
Cell: a = 3.215 Å, b = 6.172 Å, c = 5.567 Å
Si ×2 at 0.0000 0.0000 0.1699
Tc ×4 at 0.5000 0.7469 0.3334
P ×2 at 0.5000 0.0000 0.6633
Volume 55.2 Å³ per formula unit, formation energy -190 kJ/mol